# Isostructural Sr2XVO6, X = Pr, Nd, Eu, Tb, Dy and Lu, Fm-3m (No. 225) (computed, from a machine-learned potential, ±0.03 eV/atom)

| compound | a (Å) | volume per formula unit (Å³) | X–O distance (Å) | energy of formation (eV/atom) |
| --- | --- | --- | --- | --- |
| Sr2PrVO6 | 8.240 | 139.9 | 2.25 | -3.016 |
| Sr2NdVO6 | 8.230 | 139.3 | 2.25 | -3.033 |
| Sr2EuVO6 | 8.167 | 136.2 | 2.22 | -2.977 |
| Sr2TbVO6 | 8.112 | 133.5 | 2.19 | -3.116 |
| Sr2DyVO6 | 8.100 | 132.8 | 2.18 | -3.141 |
| Sr2LuVO6 | 8.014 | 128.7 | 2.14 | -3.183 |


# Isostructural TaT2, T = Cr, Mn, Fe, Co and Zn, P6_3/mmc (No. 194) (±5 kJ/mol per atom)

compound: TaCr2, TaMn2, TaFe2, TaCo2, TaZn2
a (Å): 4.912, 4.833, 4.821, 4.753, 5.018
c (Å): 8.040, 7.915, 7.855, 7.737, 8.104
volume per formula unit (Å³): 42.0, 40.0, 39.5, 37.9, 44.2
formation energy (kJ/mol): -28, -61, -48, -66, -33


# Isostructural Ta3G, G = W, Re, Os, Ir and Pt, Fm-3m (No. 225) (±1.2 kcal/mol per atom)

compound,a (Å),G–Ta distance (Å),formation energy from the elements (kcal/mol)
Ta3W,6.515,2.82,-4
Ta3Re,6.455,2.79,-22
Ta3Os,6.424,2.78,-27
Ta3Ir,6.426,2.78,-32
Ta3Pt,6.468,2.80,-24


# Ag2Cr3TaS8 polymorphs (±9 kJ/mol)

1) Pc, 248.9 Å³ per formula unit, relative energy 137.4 kJ/mol
   Ta: 6 S at 2.29–2.64 Å
   Cr: 6 S at 2.33–2.81 Å
   Ag: 7 S at 2.56–3.12 Å
   S: 0 to 4 Cr at 2.33–2.81 Å, 0 to 3 Ag at 2.56–3.12 Å, 0 to 2 Ta at 2.29–2.64 Å

2) P2, 269.5 Å³ per formula unit, relative energy 22.9 kJ/mol
   Ta: 6 S at 2.36–2.53 Å
   Cr: 6 S at 2.36–2.47 Å
   Ag: 4 to 6 S at 2.49–3.18 Å
   S: 0 to 1 Ta at 2.36–2.53 Å, 2 to 3 Cr at 2.36–2.47 Å, 1 to 2 Ag at 2.49–3.18 Å

3) P222_1, 265.2 Å³ per formula unit, relative energy 0.0 kJ/mol
   Ta: 6 S at 2.44 Å
   Cr: 6 S at 2.39–2.44 Å
   Ag: 4 S at 2.41–2.46 Å
   S: 2 to 3 Cr at 2.39–2.44 Å, 1 Ag at 2.41–2.46 Å, 0 to 1 Ta at 2.44 Å


# AgTaO3 polymorphs (±3 kJ/mol)

A) Pm-3m, 61.3 Å³ per formula unit, relative energy 9.3 kJ/mol; a = 3.943 Å
   Ta (0.500, 0.500, 0.500): 6 O at 1.97 Å
   Ag (0.000, 0.000, 0.000): no near neighbours
   O (0.500, 0.500, 0.000): 2 Ta at 1.97 Å
B) R-3c, 59.8 Å³ per formula unit, relative energy 0.0 kJ/mol; a = 5.502 Å, c = 13.687 Å
   Ta (0.333, 0.667, 0.667): 6 O at 1.98 Å
   Ag (0.000, 0.000, 0.750): 3 O at 2.43 Å
   O (0.892, 0.667, 0.917): 2 Ta at 1.98 Å, 1 Ag at 2.43 Å


# Ag2TaNbO6 polymorphs (±1.5 kcal/mol)

a) P2_12_12, 120.1 Å³ per formula unit, energy above the lowest 0.0 kcal/mol; a = 5.592 Å, b = 15.549 Å, c = 5.523 Å
   Ta: 6 O at 1.89–2.11 Å
   Nb: 6 O at 1.89–2.11 Å
   Ag: 3 to 8 O at 2.41–2.73 Å
   O: 0 to 2 Nb at 1.89–2.11 Å, 0 to 2 Ta at 1.89–2.11 Å, 1 to 2 Ag at 2.41–2.73 Å

b) Cm, 123.2 Å³ per formula unit, energy above the lowest 4.2 kcal/mol; a = 5.595 Å, b = 5.582 Å, c = 7.891 Å, β = 90.2 °
   Ta: 6 O at 1.91–2.05 Å
   Nb: 6 O at 1.87–2.09 Å
   Ag: 3 O at 2.68 Å
   O: 0 to 2 Nb at 1.87–2.09 Å, 1 Ag at 2.68 Å, 0 to 2 Ta at 1.91–2.05 Å


# Ag7TaS6 polymorphs (±9 kJ/mol)

1) Pc, 286.2 Å³ per formula unit, energy above the lowest 0.0 kJ/mol; a = 7.493 Å, b = 7.287 Å, c = 12.873 Å, β = 125.5 °
   Ta: 4 S at 2.29 Å
   Ag: 3 to 5 S at 2.46–3.24 Å
   S: 3 to 6 Ag at 2.46–3.24 Å, 0 to 1 Ta at 2.29 Å
2) P1, 285.6 Å³ per formula unit, energy above the lowest 16.5 kJ/mol; a = 7.304 Å, b = 7.307 Å, c = 7.319 Å, α = 63.0 °, β = 60.9 °, γ = 60.7 °
   Ta: 4 S at 2.28–2.32 Å
   Ag: 3 to 4 S at 2.49–3.02 Å
   S: 3 to 7 Ag at 2.49–3.02 Å, 0 to 1 Ta at 2.28–2.32 Å


# Relaxed crystal structures (±0.05 eV per atom)

AgTa4S8
Space group P-1 (No. 2), 26 atoms in the conventional cell
Cell: a = 5.751 Å, b = 6.638 Å, c = 13.236 Å, α = 97.19 °, β = 94.31 °, γ = 90.00 °
Ta ×2 at 0.2047 0.0724 0.7755; neighbours 6 S at 2.44–2.48 Å
Ta ×2 at 0.2047 0.5652 0.7755; neighbours 6 S at 2.44–2.48 Å
Ta ×2 at 0.7173 0.3183 0.7733; neighbours 6 S at 2.46–2.52 Å
Ta ×2 at 0.7180 0.8189 0.7762; neighbours 6 S at 2.44–2.48 Å
Ag ×2 at 0.6637 0.2558 0.5228; neighbours 4 S at 2.39–2.61 Å
S ×2 at 0.1405 0.9684 0.3466; neighbours 3 Ta at 2.46–2.50 Å, 1 Ag at 2.61 Å
S ×2 at 0.1038 0.9003 0.1064; neighbours 3 Ta at 2.44 Å
S ×2 at 0.1404 0.4550 0.3466; neighbours 3 Ta at 2.46–2.50 Å, 1 Ag at 2.61 Å
S ×2 at 0.1038 0.4032 0.1064; neighbours 3 Ta at 2.44 Å
S ×2 at 0.6409 0.2102 0.3405; neighbours 1 Ag at 2.39 Å, 3 Ta at 2.48 Å
S ×2 at 0.6020 0.1524 0.1093; neighbours 3 Ta at 2.46 Å
S ×2 at 0.6486 0.7112 0.3448; neighbours 3 Ta at 2.47–2.52 Å, 1 Ag at 2.59 Å
S ×2 at 0.5974 0.6523 0.1086; neighbours 3 Ta at 2.45–2.47 Å
Volume 249.9 Å³ per formula unit, formation energy -14.38 eV per formula unit

CuPb5Se4Cl4O12
Space group C2/c (No. 15), 104 atoms in the conventional cell
Cell: a = 24.603 Å, b = 5.416 Å, c = 13.996 Å, β = 102.24 °
Cu ×4 at 0.5000 0.0000 0.0000; neighbours 4 O at 1.99–2.02 Å, 2 Cl at 2.63 Å
Pb ×8 at 0.1081 0.0694 0.6774; neighbours 6 O at 2.42–2.98 Å, 2 Cl at 2.97–3.43 Å
Pb ×8 at 0.2698 0.0209 0.8704; neighbours 4 O at 2.44–2.70 Å, 4 Cl at 2.88–3.14 Å
Pb ×4 at 0.0000 0.5702 0.7500; neighbours 8 O at 2.52–2.64 Å
Se ×8 at 0.1657 0.5112 0.8261; neighbours 3 O at 1.69–1.73 Å
Se ×8 at 0.0451 0.0148 0.9181; neighbours 3 O at 1.67–1.73 Å
Cl ×8 at 0.2946 0.4944 0.9637; neighbours 4 Pb at 2.88–3.43 Å
Cl ×8 at 0.1094 0.5213 0.0364; neighbours 1 Cu at 2.63 Å, 2 Pb at 2.97–2.99 Å
O ×8 at 0.1861 0.7507 0.7637; neighbours 1 Se at 1.70 Å, 3 Pb at 2.67–2.70 Å
O ×8 at 0.0637 0.9536 0.8122; neighbours 1 Se at 1.67 Å, 2 Pb at 2.45–2.64 Å
O ×8 at 0.1962 0.2746 0.7734; neighbours 1 Se at 1.73 Å, 3 Pb at 2.44–2.69 Å
O ×8 at 0.0001 0.2610 0.8896; neighbours 1 Se at 1.72 Å, 1 Cu at 2.02 Å, 2 Pb at 2.57–2.83 Å
O ×8 at 0.4944 0.2911 0.9118; neighbours 1 Se at 1.73 Å, 1 Cu at 1.99 Å, 2 Pb at 2.59–2.98 Å
O ×8 at 0.1004 0.4484 0.7647; neighbours 1 Se at 1.69 Å, 2 Pb at 2.42–2.52 Å
Volume 455.7 Å³ per formula unit, formation energy -29.25 eV per formula unit

FeW6Cl14
Space group Pn-3 (No. 201), 84 atoms in the conventional cell, origin choice 2
Cell: a = 12.523 Å
Fe ×4 at 0.5000 0.0000 0.0000; neighbours 6 Cl at 2.48 Å
W ×24 at 0.8577 0.9711 0.0236; neighbours 5 Cl at 2.46–2.49 Å, 4 W at 2.60 Å
Cl ×24 at 0.6715 0.9220 0.0604; neighbours 1 W at 2.46 Å, 1 Fe at 2.48 Å
Cl ×8 at 0.1410 0.3590 0.3590; neighbours 3 W at 2.49 Å
Cl ×24 at 0.8153 0.1317 0.9156; neighbours 3 W at 2.47 Å
Volume 491.0 Å³ per formula unit, formation energy -19.11 eV per formula unit

Cs2CrH4F10
Space group P2_1/c (No. 14), 34 atoms in the conventional cell
Cell: a = 7.507 Å, b = 7.039 Å, c = 10.227 Å, β = 115.99 °
Cs ×4 at 0.1387 0.7837 0.1668; neighbours 13 F at 3.05–3.93 Å
Cr ×2 at 0.5000 0.5000 0.5000; neighbours 6 F at 1.79–1.86 Å
H ×4 at 0.2765 0.2975 0.2303; neighbours 1 F at 0.96 Å
H ×4 at 0.6795 0.5960 0.0032; neighbours 1 F at 0.95 Å
F ×4 at 0.4771 0.2577 0.5497; neighbours 1 Cr at 1.81 Å, 1 Cs at 3.08 Å
F ×4 at 0.2397 0.5326 0.4377; neighbours 1 Cr at 1.79 Å, 3 Cs at 3.05–3.10 Å
F ×4 at 0.4529 0.4207 0.3137; neighbours 1 Cr at 1.86 Å, 2 Cs at 3.14–3.35 Å
F ×4 at 0.1574 0.2259 0.1799; neighbours 1 H at 0.96 Å, 4 Cs at 3.12–3.93 Å
F ×4 at 0.7818 0.5041 0.0368; neighbours 1 H at 0.95 Å, 3 Cs at 3.11–3.22 Å
Volume 242.9 Å³ per formula unit, formation energy -40.02 eV per formula unit

Na4ScIn3Si8O24
Space group C2 (No. 5), 80 atoms in the conventional cell
Cell: a = 12.193 Å, b = 9.065 Å, c = 9.862 Å, β = 123.12 °
Na ×2 at 0.0000 0.4265 0.5000; neighbours 8 O at 2.36–2.93 Å
Na ×2 at 0.5000 0.4280 0.0000; neighbours 8 O at 2.36–2.89 Å
Na ×4 at 0.2508 0.3225 0.2523; neighbours 8 O at 2.35–2.92 Å
Sc ×2 at 0.0000 0.0198 0.5000; neighbours 6 O at 2.01–2.18 Å
In ×2 at 0.5000 0.0206 0.0000; neighbours 6 O at 2.07–2.21 Å
In ×4 at 0.2509 0.7291 0.2508; neighbours 6 O at 2.07–2.20 Å
Si ×4 at 0.4989 0.2124 0.7067; neighbours 4 O at 1.59–1.65 Å
Si ×4 at 0.0004 0.2117 0.2086; neighbours 4 O at 1.59–1.65 Å
Si ×4 at 0.7502 0.5394 0.0425; neighbours 4 O at 1.59–1.65 Å
Si ×4 at 0.2510 0.5374 0.5422; neighbours 4 O at 1.59–1.65 Å
O ×4 at 0.5306 0.3719 0.6693; neighbours 1 Si at 1.59 Å, 1 Sc at 2.01 Å, 1 Na at 2.38 Å
O ×4 at 0.0356 0.3722 0.1792; neighbours 1 Si at 1.59 Å, 1 In at 2.07 Å, 1 Na at 2.35 Å
O ×4 at 0.7155 0.3792 0.0727; neighbours 1 Si at 1.59 Å, 1 In at 2.07 Å, 1 Na at 2.36 Å
O ×4 at 0.2151 0.3771 0.5710; neighbours 1 Si at 1.59 Å, 1 In at 2.07 Å, 1 Na at 2.36 Å
O ×4 at 0.3852 0.1346 0.5362; neighbours 2 Si at 1.64 Å, 2 Na at 2.49–2.90 Å
O ×4 at 0.8857 0.1369 0.0361; neighbours 2 Si at 1.65 Å, 2 Na at 2.49–2.92 Å
O ×4 at 0.8642 0.6164 0.2139; neighbours 2 Si at 1.65 Å, 2 Na at 2.47–2.93 Å
O ×4 at 0.3641 0.6133 0.7151; neighbours 2 Si at 1.65 Å, 2 Na at 2.48–2.89 Å
O ×4 at 0.4512 0.2065 0.8318; neighbours 1 Si at 1.63 Å, 2 In at 2.14–2.21 Å, 1 Na at 2.46 Å
O ×4 at 0.9524 0.2025 0.3331; neighbours 1 Si at 1.62 Å, 1 In at 2.14 Å, 1 Sc at 2.18 Å, 1 Na at 2.48 Å
O ×4 at 0.2986 0.0450 0.9179; neighbours 1 Si at 1.63 Å, 2 In at 2.14–2.20 Å, 1 Na at 2.48 Å
O ×4 at 0.3023 0.5446 0.4210; neighbours 1 Si at 1.63 Å, 1 Sc at 2.10 Å, 1 In at 2.20 Å, 1 Na at 2.46 Å
Volume 456.5 Å³ per formula unit, formation energy -116.14 eV per formula unit

NiCrV4O12
Space group C2 (No. 5), 36 atoms in the conventional cell
Cell: a = 9.843 Å, b = 8.861 Å, c = 5.679 Å, β = 110.97 °
V ×4 at 0.2991 0.0942 0.0116; neighbours 4 O at 1.68–1.76 Å
V ×4 at 0.2966 0.9054 0.5060; neighbours 4 O at 1.65–1.77 Å
Cr ×2 at 0.5000 0.4196 0.0000; neighbours 6 O at 1.95–2.01 Å
Ni ×2 at 0.5000 0.5817 0.5000; neighbours 6 O at 1.99–2.13 Å
O ×4 at 0.1124 0.0801 0.8976; neighbours 1 V at 1.72 Å, 1 Cr at 2.01 Å, 1 Ni at 2.13 Å
O ×4 at 0.3598 0.2728 0.0309; neighbours 1 V at 1.68 Å, 1 Cr at 1.95 Å
O ×4 at 0.1095 0.9210 0.3737; neighbours 1 V at 1.73 Å, 1 Cr at 2.01 Å, 1 Ni at 2.06 Å
O ×4 at 0.3610 0.9872 0.8090; neighbours 2 V at 1.76 Å
O ×4 at 0.3675 0.0100 0.3102; neighbours 2 V at 1.75–1.77 Å
O ×4 at 0.3524 0.7289 0.5228; neighbours 1 V at 1.65 Å, 1 Ni at 1.99 Å
Volume 231.3 Å³ per formula unit, formation energy -39.48 eV per formula unit